Reaction energies between solids at 0 K (computed, from a machine-learned potential)

FeS + Yb2S3 → Yb2FeS4
Formation energies (kcal/mol): FeS −21; Yb2S3 −236; Yb2FeS4 −258.
ΔE = 1×(−258) − 1×(−21) − 1×(−236) = −1 ± 4 kcal/mol

Re2O7 + 5 SrO → Sr5Re2O12
Formation energies (kcal/mol): Re2O7 −307.6; SrO −141.8; Sr5Re2O12 −1159.4.
ΔE = 1×(−1159.4) − 1×(−307.6) − 5×(−141.8) ≈ −143 ± 7 kcal/mol

2 UO3 + Ce2O3 → Ce2U2O9
Formation energies (kcal/mol): UO3 −297.0; Ce2O3 −432.6; Ce2U2O9 −1059.2.
ΔE = 1×(−1059.2) − 2×(−297.0) − 1×(−432.6) ≈ −33 ± 5 kcal/mol

3 B2O3 + Ho2O3 → 2 HoB3O6
Formation energies (kcal/mol): B2O3 −309.5; Ho2O3 −451.2; HoB3O6 −720.3.
ΔE = 2×(−720.3) − 3×(−309.5) − 1×(−451.2) ≈ −61 ± 8 kcal/mol

2 WO3 + As2O5 → W2As2O11
Formation energies (kcal/mol): WO3 −203; As2O5 −218; W2As2O11 −618.
ΔE = 1×(−618) − 2×(−203) − 1×(−218) = 6 ± 6 kcal/mol

Tl2O + K2O → 2 KTlO
Formation energies (kcal/mol): Tl2O −38.8; K2O −83.7; KTlO −74.3.
ΔE = 2×(−74.3) − 1×(−38.8) − 1×(−83.7) ≈ −26 ± 2 kcal/mol

Ag2S + Sc2S3 → 2 AgScS2
Formation energies (kcal/mol): Ag2S −7.1; Sc2S3 −255.4; AgScS2 −132.6.
ΔE = 2×(−132.6) − 1×(−7.1) − 1×(−255.4) ≈ −3 ± 4 kcal/mol

FeS + 2 ZnS → Zn2FeS3
Formation energies (kcal/mol): FeS −21.4; ZnS −48.3; Zn2FeS3 −116.8.
ΔE = 1×(−116.8) − 1×(−21.4) − 2×(−48.3) ≈ 1 ± 3 kcal/mol

* * *

Ag2Se + 5 Pr2Se3 = 2 AgPr5Se8   -0.05 ± 0.8 eV
4 CdS + FeS = Cd4FeS5   0.11 ± 0.2 eV
2 SiO2 + Pr2O3 = Pr2Si2O7   -1.57 ± 0.18 eV
Ca3N2 + 2 AlN = Ca3Al2N4   -0.73 ± 0.3 eV

* * *

2 KF + SmF3 → K2SmF5   -0.30 ± 0.06 eV
5 Sb2O3 + 3 Nd2O3 → 2 Nd3Sb5O12   -4.21 ± 0.7 eV
Li3N + CrN → Li3CrN2   -0.17 ± 0.2 eV